## Crystal structure (computed, ±1.2 kcal/mol per atom)

### Na2H5B5O11
Space group Pna2_1 (No. 33), 92 atoms in the conventional cell
Cell: a = 11.907 Å, b = 6.516 Å, c = 11.038 Å
Na ×4; neighbours 7 O at 2.38–3.05 Å
Na ×4; neighbours 8 O at 2.33–2.87 Å
B ×4; neighbours 4 O at 1.44–1.49 Å
B ×4; neighbours 4 O at 1.44–1.49 Å
B ×4; neighbours 3 O at 1.36 Å
B ×4; neighbours 3 O at 1.35–1.39 Å
B ×4; neighbours 3 O at 1.34–1.40 Å
H ×4; neighbours 1 O at 1.00 Å
H ×4; neighbours 1 O at 0.98 Å
H ×4; neighbours 1 O at 0.97 Å
H ×4; neighbours 1 O at 0.97 Å
H ×4; neighbours 1 O at 0.96 Å
O ×4; neighbours 2 B at 1.37–1.49 Å, 1 Na at 2.72 Å
O ×4; neighbours 2 B at 1.35–1.47 Å, 2 Na at 2.42–2.76 Å
O ×4; neighbours 2 B at 1.35–1.47 Å, 1 Na at 2.44 Å
O ×4; neighbours 2 B at 1.36–1.49 Å, 1 Na at 2.43 Å
O ×4; neighbours 2 B at 1.44 Å, 1 Na at 2.87 Å
O ×4; neighbours 2 B at 1.34–1.46 Å, 1 Na at 2.46 Å
O ×4; neighbours 2 B at 1.35–1.48 Å, 2 Na at 2.45–2.70 Å
O ×4; neighbours 1 H at 1.00 Å, 1 B at 1.38 Å, 2 Na at 2.42–3.05 Å
O ×4; neighbours 2 B at 1.39 Å, 1 Na at 2.60 Å
O ×4; neighbours 2 H at 0.97 Å, 2 Na at 2.33–2.48 Å
O ×4; neighbours 2 H at 0.96 Å, 1 Na at 2.38 Å
Volume 214.1 Å³ per formula unit, formation energy -1156 kcal/mol